# Crystal structures of LuAuSn (computed, machine-learned potential, ±1.9 kJ/mol)

a) F-43m, 69.8 Å³ per formula unit, energy above the lowest 0.0 kJ/mol
   Lu: 4 Au at 2.83 Å, 6 Sn at 3.27 Å, 12 Lu at 4.62 Å
   Sn: 4 Au at 2.83 Å, 6 Lu at 3.27 Å
   Au: 4 Lu at 2.83 Å, 4 Sn at 2.83 Å

b) P6_3mc, 65.4 Å³ per formula unit, energy above the lowest 13.6 kJ/mol
   Lu: 6 Au at 2.91–3.55 Å, 6 Sn at 3.09–3.31 Å, 8 Lu at 3.62–4.57 Å
   Sn: 4 Au at 2.74–2.86 Å, 6 Lu at 3.09–3.31 Å
   Au: 4 Sn at 2.74–2.86 Å, 6 Lu at 2.91–3.55 Å

# Crystal structures of LuB3H12 (±7 meV/atom)

1) Pa-3, 146.1 Å³ per formula unit, relative energy 1 meV/atom
   Lu: 12 H at 2.20–2.28 Å, 6 B at 2.66–2.69 Å
   B: 4 H at 1.22 Å, 2 Lu at 2.66–2.69 Å
   H: 1 B at 1.22 Å, 1 Lu at 2.20 Å
   H: 1 B at 1.22 Å, 1 Lu at 2.27 Å
   H: 1 B at 1.22 Å, 1 Lu at 2.28 Å
   H: 1 B at 1.22 Å, 1 Lu at 2.25 Å
2) Fm-3c, 153.2 Å³ per formula unit, relative energy 0 meV/atom
   Lu: 12 H at 2.25 Å, 6 B at 2.68 Å
   B: 4 H at 1.22 Å, 2 Lu at 2.68 Å
   H: 1 B at 1.22 Å, 1 Lu at 2.25 Å

# Crystal structures of LuB2C (±0.6 kcal/mol)

1) P4/mbm, 40.8 Å³ per formula unit, energy above the lowest 21.8 kcal/mol; a = 6.668 Å, c = 3.667 Å
   Lu (0.802, 0.302, 0.500): 8 B at 2.52–2.57 Å, 6 C at 2.74–2.75 Å, 7 Lu at 3.40–3.74 Å
   B (0.968, 0.819, 0.000): 1 C at 1.60 Å, 2 B at 1.74 Å, 4 Lu at 2.52–2.57 Å
   C (0.916, 0.584, 0.000): 1 C at 1.58 Å, 2 B at 1.60 Å, 6 Lu at 2.74–2.75 Å
2) P4_2/mbc, 40.2 Å³ per formula unit, energy above the lowest 0.5 kcal/mol; a = 6.710 Å, c = 7.151 Å
   Lu (0.308, 0.808, 0.750): 4 C at 2.53 Å, 10 B at 2.56–2.72 Å, 7 Lu at 3.45–3.64 Å
   B (0.154, 0.034, 0.000): 2 C at 1.61 Å, 1 B at 1.72 Å, 4 Lu at 2.56–2.58 Å
   B (0.097, 0.593, 0.000): 1 C at 1.59 Å, 2 B at 1.72–1.80 Å, 6 Lu at 2.69–2.72 Å
   C (0.178, 0.040, 0.500): 3 B at 1.59–1.62 Å, 4 Lu at 2.53 Å
3) Pbam, 40.1 Å³ per formula unit, energy above the lowest 0.0 kcal/mol; a = 6.648 Å, b = 6.765 Å, c = 3.568 Å
   Lu (0.812, 0.193, 0.500): 4 C at 2.50–2.53 Å, 10 B at 2.57–2.71 Å, 7 Lu at 3.41–3.62 Å
   B (0.596, 0.407, 0.000): 1 C at 1.59 Å, 2 B at 1.71–1.79 Å, 6 Lu at 2.69–2.71 Å
   B (0.847, 0.467, 0.000): 2 C at 1.61 Å, 1 B at 1.71 Å, 4 Lu at 2.57 Å
   C (0.541, 0.178, 0.000): 3 B at 1.59–1.62 Å, 4 Lu at 2.50–2.53 Å

# Relaxed crystal structures (±0.05 eV/atom)

### YLuRh8B8
Space group P-4m2 (No. 115), 18 atoms in the conventional cell
Cell: a = 5.282 Å, c = 7.360 Å
Y ×1 at 0.0000 0.0000 0.0000; neighbours 12 Rh at 2.93–3.15 Å, 12 B at 3.00–3.12 Å
Lu ×1 at 0.5000 0.5000 0.5000; neighbours 12 Rh at 2.91–3.14 Å, 12 B at 3.00–3.12 Å
B ×4 at 0.3290 0.0000 0.6486; neighbours 1 B at 1.81 Å, 5 Rh at 2.18–2.20 Å, 2 Lu at 3.00 Å, 1 Y at 3.12 Å
B ×4 at 0.5000 0.8300 0.1486; neighbours 1 B at 1.80 Å, 5 Rh at 2.18–2.22 Å, 2 Y at 3.00 Å, 1 Lu at 3.12 Å
Rh ×4 at 0.7505 0.0000 0.3552; neighbours 5 B at 2.18–2.21 Å, 6 Rh at 2.64–3.05 Å, 1 Y at 2.93 Å, 2 Lu at 3.14 Å
Rh ×4 at 0.5000 0.2517 0.8526; neighbours 5 B at 2.18–2.22 Å, 6 Rh at 2.62–3.05 Å, 1 Lu at 2.91 Å, 2 Y at 3.15 Å
Volume 205.3 Å³ per formula unit, formation energy −0.579 eV/atom

---

### Lu2RuB6
Space group Pbam (No. 55), 36 atoms in the conventional cell
Cell: a = 8.986 Å, b = 11.330 Å, c = 3.571 Å
Lu ×4 at 0.8208 0.4142 0.5000; neighbours 14 B at 2.66–2.76 Å, 3 Ru at 3.03–3.13 Å, 6 Lu at 3.39–3.76 Å
Lu ×4 at 0.4434 0.3727 0.5000; neighbours 12 B at 2.54–2.57 Å, 2 Ru at 2.80 Å, 6 Lu at 3.06–3.57 Å
B ×4 at 0.0536 0.4337 0.0000; neighbours 3 B at 1.76–1.78 Å, 2 Ru at 2.32 Å, 4 Lu at 2.73–2.76 Å
B ×4 at 0.2489 0.4202 0.0000; neighbours 3 B at 1.76–1.80 Å, 2 Ru at 2.34 Å, 4 Lu at 2.56–2.66 Å
B ×4 at 0.2916 0.2653 0.0000; neighbours 3 B at 1.71–1.81 Å, 2 Ru at 2.34 Å, 4 Lu at 2.56–2.72 Å
B ×4 at 0.1306 0.1845 0.0000; neighbours 3 B at 1.71–1.78 Å, 2 Ru at 2.36 Å, 4 Lu at 2.54–2.71 Å
B ×4 at 0.4814 0.2127 0.0000; neighbours 3 B at 1.78–1.81 Å, 2 Ru at 2.30 Å, 4 Lu at 2.57–2.71 Å
B ×4 at 0.1053 0.0291 0.0000; neighbours 3 B at 1.78–2.00 Å, 6 Lu at 2.55–2.71 Å
Ru ×4 at 0.1378 0.3207 0.5000; neighbours 10 B at 2.30–2.36 Å, 5 Lu at 2.80–3.13 Å, 2 Ru at 3.57 Å
Volume 90.9 Å³ per formula unit, formation energy −0.773 eV/atom

---

### LuRu4B4
Space group I4_1/acd (No. 142), 72 atoms in the conventional cell, origin choice 2
Cell: a = 7.382 Å, c = 14.939 Å
Lu ×8 at 0.5000 0.2500 0.8750; neighbours 12 Ru at 2.87–3.18 Å, 12 B at 2.92–3.18 Å
B ×32 at 0.3610 0.4177 0.2063; neighbours 1 B at 1.78 Å, 5 Ru at 2.11–2.26 Å, 3 Lu at 2.92–3.18 Å
Ru ×32 at 0.6154 0.0998 0.0633; neighbours 5 B at 2.11–2.26 Å, 6 Ru at 2.70–3.06 Å, 3 Lu at 2.87–3.18 Å
Volume 101.8 Å³ per formula unit, formation energy −0.465 eV/atom

---

### LuRuB2
Space group Pnma (No. 62), 16 atoms in the conventional cell
Cell: a = 5.776 Å, b = 5.225 Å, c = 6.256 Å
Lu ×4 at 0.0104 0.7500 0.8345; neighbours 8 B at 2.55–2.89 Å, 7 Ru at 2.89–3.38 Å, 4 Lu at 3.08–3.34 Å
B ×8 at 0.6364 0.4175 0.9639; neighbours 2 B at 1.75–1.85 Å, 3 Ru at 2.23 Å, 4 Lu at 2.55–2.89 Å
Ru ×4 at 0.3182 0.2500 0.8177; neighbours 6 B at 2.23 Å, 7 Lu at 2.89–3.38 Å, 2 Ru at 3.01 Å
Volume 47.2 Å³ per formula unit, formation energy −0.665 eV/atom

---

### LuRu3B2
Space group P6/mmm (No. 191), 6 atoms in the conventional cell
Cell: a = 5.430 Å, c = 3.005 Å
Lu ×1 at 0.0000 0.0000 0.0000; neighbours 2 Lu at 3.01 Å, 12 Ru at 3.10 Å, 6 B at 3.13 Å
B ×2 at 0.6667 0.3333 0.0000; neighbours 6 Ru at 2.17 Å, 3 Lu at 3.13 Å
Ru ×3 at 0.5000 0.0000 0.5000; neighbours 4 B at 2.17 Å, 6 Ru at 2.71–3.01 Å, 4 Lu at 3.10 Å
Volume 76.7 Å³ per formula unit, formation energy −0.434 eV/atom

---

### LuRuB4
Space group Pbam (No. 55), 24 atoms in the conventional cell
Cell: a = 5.885 Å, b = 11.374 Å, c = 3.493 Å
Lu ×4 at 0.1297 0.3503 0.0000; neighbours 14 B at 2.59–2.73 Å, 4 Ru at 2.93–3.08 Å, 5 Lu at 3.49–3.73 Å
B ×4 at 0.2916 0.1858 0.5000; neighbours 3 B at 1.76–1.85 Å, 2 Ru at 2.22 Å, 4 Lu at 2.68–2.73 Å
B ×4 at 0.3648 0.0298 0.5000; neighbours 3 B at 1.72–1.83 Å, 2 Ru at 2.30 Å, 4 Lu at 2.69–2.71 Å
B ×4 at 0.3870 0.4525 0.5000; neighbours 3 B at 1.71–1.74 Å, 4 Ru at 2.36–2.37 Å, 2 Lu at 2.59 Å
B ×4 at 0.4767 0.3071 0.5000; neighbours 3 B at 1.74–1.85 Å, 2 Ru at 2.30 Å, 4 Lu at 2.66–2.73 Å
Ru ×4 at 0.1412 0.0931 0.0000; neighbours 10 B at 2.22–2.37 Å, 3 Ru at 2.69–3.49 Å, 4 Lu at 2.93–3.08 Å
Volume 58.5 Å³ per formula unit, formation energy −0.674 eV/atom